Polymorphs of Li4NbO4 (calculated, machine-learned potential, ±7 meV/atom)

1) I4/m, 94.4 Å³ per formula unit, relative energy 0 meV/atom
   Li: 4 O at 1.92–2.05 Å
   Nb: 4 O at 1.93 Å
   O: 4 Li at 1.92–2.05 Å, 1 Nb at 1.93 Å
2) Cmcm, 92.1 Å³ per formula unit, relative energy 13 meV/atom
   Li: 4 O at 1.95–1.99 Å
   Li: 4 O at 1.96–1.97 Å
   Nb: 4 O at 1.91–1.94 Å
   O: 1 Nb at 1.94 Å, 4 Li at 1.95–1.97 Å
   O: 1 Nb at 1.91 Å, 4 Li at 1.96–1.99 Å

* * *

Polymorphs of Li4NbTe3O12 (±13 kJ/mol)

a) P1, 239.8 Å³ per formula unit, energy above the lowest 0.0 kJ/mol; a = 4.966 Å, b = 5.166 Å, c = 9.375 Å, α = 89.5 °, β = 85.6 °, γ = 89.8 °
   Li: 4 to 5 O at 1.84–2.34 Å
   Nb: 6 O at 1.80–2.13 Å
   Te: 4 to 6 O at 1.84–2.27 Å
   O: 0 to 2 Te at 1.84–2.27 Å, 0 to 1 Nb at 1.80–2.13 Å, 1 to 2 Li at 1.84–2.34 Å

b) P1, 219.6 Å³ per formula unit, energy above the lowest 19.2 kJ/mol; a = 5.163 Å, b = 5.643 Å, c = 7.582 Å, α = 83.8 °, β = 89.9 °, γ = 89.9 °
   Li: 6 O at 1.96–2.46 Å
   Nb: 6 O at 1.81–2.20 Å
   Te: 6 O at 1.88–2.44 Å
   O: 1 to 2 Te at 1.88–2.44 Å, 2 Li at 1.96–2.46 Å, 0 to 1 Nb at 1.81–2.20 Å